Crystal structure (calculated, ±3 kJ/mol per atom)

### RbS
Space group Fm-3m (No. 225), 8 atoms in the conventional cell
Cell: a = 6.670 Å
Rb ×4 at 0.5000 0.5000 0.5000
S ×4 at 0.0000 0.0000 0.0000
Volume 74.2 Å³ per formula unit, formation energy -77 kJ/mol
Same arrangement of atoms: LaSe, CdTe, TmN, TlI